Relaxed crystal structures (calculated, ±1.2 kcal/mol per atom)

### KMo3S3
Space group P6_3/m (No. 176), 14 atoms in the conventional cell
Cell: a = 8.671 Å, c = 4.406 Å
K ×2 at 0.6667 0.3333 0.2500; neighbours 9 S at 3.34 Å
Mo ×6 at 0.8425 0.8099 0.2500; neighbours 4 S at 2.48–2.58 Å, 6 Mo at 2.64–2.68 Å
S ×6 at 0.0633 0.7055 0.2500; neighbours 4 Mo at 2.48–2.58 Å, 3 K at 3.34 Å
Volume 143.4 Å³ per formula unit, formation energy −142 kcal/mol
Same arrangement of atoms: TlMo3Se3, RbMo3S3

### PbBi2F8
Space group P1 (No. 1), 11 atoms in the conventional cell
Cell: a = 4.286 Å, b = 4.298 Å, c = 9.523 Å, α = 102.18 °, β = 101.90 °, γ = 93.71 °
Bi ×1 at 0.4571 0.2051 0.6685; neighbours 5 F at 2.05–2.24 Å
Bi ×1 at 0.7935 0.5434 0.3330; neighbours 5 F at 2.05–2.23 Å
Pb ×1 at 0.0000 0.9995 0.0011; neighbours 9 F at 2.47–2.95 Å
F ×1 at 0.4020 0.9618 0.8458; neighbours 1 Bi at 2.21 Å, 2 Pb at 2.48–2.66 Å
F ×1 at 0.7373 0.2633 0.5001; neighbours 2 Bi at 2.23 Å
F ×1 at 0.0351 0.5990 0.1539; neighbours 1 Bi at 2.22 Å, 2 Pb at 2.47–2.66 Å
F ×1 at 0.2455 0.7558 0.4992; neighbours 2 Bi at 2.23 Å
F ×1 at 0.5545 0.1323 0.1513; neighbours 1 Bi at 2.22 Å, 2 Pb at 2.47–2.63 Å
F ×1 at 0.8680 0.4449 0.8488; neighbours 1 Bi at 2.21 Å, 2 Pb at 2.48–2.66 Å
F ×1 at 0.7962 0.8892 0.6741; neighbours 1 Bi at 2.05 Å
F ×1 at 0.1109 0.2057 0.3243; neighbours 1 Bi at 2.05 Å, 1 Pb at 2.95 Å
Volume 166.7 Å³ per formula unit, formation energy −589 kcal/mol

### CuAu2Ga
Space group I-4m2 (No. 119), 8 atoms in the conventional cell
Cell: a = 3.811 Å, c = 8.265 Å
Ga ×2 at 0.5000 0.5000 0.5000; neighbours 8 Au at 2.69–2.81 Å, 4 Cu at 2.81 Å
Cu ×2 at 0.5000 0.0000 0.7500; neighbours 8 Au at 2.69–2.81 Å, 4 Ga at 2.81 Å
Au ×2 at 0.0000 0.5000 0.7500; neighbours 4 Cu at 2.69 Å, 4 Ga at 2.81 Å, 4 Au at 2.81 Å
Au ×2 at 0.0000 0.0000 0.5000; neighbours 4 Ga at 2.69 Å, 4 Au at 2.81 Å, 4 Cu at 2.81 Å
Volume 60.0 Å³ per formula unit, formation energy −14 kcal/mol
Same arrangement of atoms: MgPdZn2, MnAu2Zn, Pd2AgSn

### YNiSi
Space group Pnma (No. 62), 12 atoms in the conventional cell
Cell: a = 6.856 Å, b = 4.149 Å, c = 7.155 Å
Y ×4 at 0.9927 0.2500 0.7039; neighbours 6 Ni at 2.87–3.15 Å, 6 Si at 2.91–3.04 Å, 8 Y at 3.49–4.72 Å
Si ×4 at 0.3044 0.2500 0.4113; neighbours 4 Ni at 2.40–2.62 Å, 6 Y at 2.91–3.04 Å
Ni ×4 at 0.3129 0.7500 0.5803; neighbours 4 Si at 2.40–2.62 Å, 6 Y at 2.87–3.15 Å
Volume 50.9 Å³ per formula unit, formation energy −59 kcal/mol

### MgEu3
Space group Immm (No. 71), 8 atoms in the conventional cell
Cell: a = 4.239 Å, b = 6.102 Å, c = 12.430 Å
Eu ×4 at 0.0000 0.0000 0.2222; neighbours 2 Mg at 3.48 Å, 10 Eu at 3.78–4.24 Å
Eu ×2 at 0.5000 0.0000 0.5000; neighbours 4 Mg at 3.71 Å, 10 Eu at 4.05–4.24 Å
Mg ×2 at 0.5000 0.0000 0.0000; neighbours 8 Eu at 3.48–3.71 Å
Volume 160.8 Å³ per formula unit, formation energy −2 kcal/mol

### BaHg3
Space group P6_3/mmc (No. 194), 8 atoms in the conventional cell
Cell: a = 7.171 Å, c = 5.157 Å
Ba ×2 at 0.3333 0.6667 0.7500; neighbours 12 Hg at 3.45–3.59 Å, 8 Ba at 4.88–5.16 Å
Hg ×6 at 0.1482 0.2964 0.2500; neighbours 6 Hg at 3.17–3.19 Å, 4 Ba at 3.45–3.59 Å
Volume 114.8 Å³ per formula unit, formation energy −47 kcal/mol
Same arrangement of atoms: PaAl3, CsPb3